# Relaxed crystal structures (calculated, from a machine-learned potential, ±5 kJ/mol per atom)

### CsNaMg14
Space group P1 (No. 1), 16 atoms in the conventional cell
Cell: a = 6.417 Å, b = 6.554 Å, c = 11.403 Å, α = 94.41 °, β = 90.08 °, γ = 119.28 °
Cs ×1 at 0.5762 0.6446 0.1511; neighbours 2 Na at 3.20 Å, 11 Mg at 3.36–3.86 Å
Na ×1 at 0.0750 0.6446 0.1449; neighbours 2 Cs at 3.20 Å, 11 Mg at 3.33–3.76 Å
Mg ×1 at 0.2019 0.9041 0.6391; neighbours 11 Mg at 3.03–3.36 Å
Mg ×1 at 0.7019 0.9057 0.6375; neighbours 11 Mg at 3.06–3.37 Å
Mg ×1 at 0.5640 0.1315 0.0824; neighbours 5 Mg at 3.13–3.24 Å, 2 Na at 3.33–3.38 Å, 2 Cs at 3.36–3.38 Å
Mg ×1 at 0.6932 0.3867 0.6239; neighbours 12 Mg at 3.05–3.47 Å
Mg ×1 at 0.0702 0.1338 0.0826; neighbours 5 Mg at 3.13–3.24 Å, 2 Na at 3.35 Å, 2 Cs at 3.36 Å
Mg ×1 at 0.1913 0.3868 0.6240; neighbours 12 Mg at 3.05–3.47 Å
Mg ×1 at 0.8592 0.7090 0.4251; neighbours 9 Mg at 3.03–3.49 Å, 1 Cs at 3.50 Å, 1 Na at 3.56 Å
Mg ×1 at 0.8844 0.7624 0.8573; neighbours 10 Mg at 3.12–3.34 Å, 1 Na at 3.76 Å, 1 Cs at 3.83 Å
Mg ×1 at 0.3480 0.7082 0.4243; neighbours 9 Mg at 3.04–3.48 Å, 1 Cs at 3.53 Å, 1 Na at 3.53 Å
Mg ×1 at 0.3775 0.7615 0.8577; neighbours 10 Mg at 3.12–3.34 Å, 1 Na at 3.75 Å, 1 Cs at 3.84 Å
Mg ×1 at 0.3346 0.1722 0.3674; neighbours 8 Mg at 3.20–3.49 Å, 1 Na at 3.76 Å, 1 Cs at 3.82 Å
Mg ×1 at 0.3832 0.2666 0.8539; neighbours 11 Mg at 3.06–3.30 Å, 1 Cs at 3.85 Å
Mg ×1 at 0.8530 0.2092 0.3642; neighbours 8 Mg at 3.22–3.44 Å, 1 Na at 3.68 Å, 1 Cs at 3.86 Å
Mg ×1 at 0.8863 0.2732 0.8647; neighbours 11 Mg at 3.13–3.34 Å, 1 Na at 3.68 Å
Volume 416.6 Å³ per formula unit, formation energy 237 kJ/mol

### TaNiTe2
Space group Pmna (No. 53), 16 atoms in the conventional cell
Cell: a = 7.907 Å, b = 7.227 Å, c = 6.204 Å
Ta ×4 at 0.7933 0.0000 0.5000; neighbours 4 Ni at 2.63–2.88 Å, 6 Te at 2.78–3.24 Å, 3 Ta at 3.18–3.27 Å
Ni ×4 at 0.0000 0.8797 0.8552; neighbours 1 Ni at 2.50 Å, 4 Te at 2.54–2.59 Å, 4 Ta at 2.63–2.88 Å
Te ×4 at 0.0000 0.7742 0.2514; neighbours 2 Ni at 2.57 Å, 4 Ta at 2.78–3.24 Å
Te ×4 at 0.2500 0.6775 0.7500; neighbours 2 Ni at 2.54 Å, 2 Ta at 2.82 Å
Volume 88.6 Å³ per formula unit, formation energy -183 kJ/mol